# Relaxed crystal structure (computed, machine-learned potential, ±0.03 eV per atom)

### Li10Ni2Cr3Fe3O16
Space group Cm (No. 8), 68 atoms in the conventional cell
Cell: a = 10.133 Å, b = 5.848 Å, c = 9.677 Å, β = 90.02 °
Li ×4 at 0.8881 0.7067 0.9416
Li ×2 at 0.9845 0.0000 0.0147
Li ×2 at 0.9841 0.0000 0.5138
Li ×2 at 0.8187 0.5000 0.7194
Li ×2 at 0.6829 0.5000 0.9422
Li ×4 at 0.5842 0.2050 0.4413
Li ×2 at 0.6519 0.0000 0.2195
Li ×2 at 0.7901 0.0000 0.4411
Cr ×4 at 0.9005 0.7468 0.2140
Cr ×2 at 0.8157 0.0000 0.7138
Fe ×2 at 0.6539 0.5000 0.2148
Fe ×4 at 0.5693 0.2468 0.7145
Ni ×2 at 0.8177 0.5000 0.4719
Ni ×2 at 0.6510 0.0000 0.9726
O ×4 at 0.9025 0.7584 0.5967
O ×2 at 0.9766 0.5000 0.3320
O ×2 at 0.8203 0.5000 0.0968
O ×4 at 0.7399 0.7393 0.3326
O ×2 at 0.9820 0.0000 0.3255
O ×2 at 0.9817 0.0000 0.8269
O ×2 at 0.8234 0.0000 0.0983
O ×2 at 0.6466 0.5000 0.5945
O ×4 at 0.7319 0.2375 0.8333
O ×2 at 0.6533 0.0000 0.5949
O ×4 at 0.5646 0.2566 0.0964
O ×2 at 0.9923 0.5000 0.8338
Volume 286.7 Å³ per formula unit, formation energy -68.26 eV per formula unit

---

# Relaxed crystal structures (±0.05 eV/atom)

### Li3CuF6
Space group Cmcm (No. 63), 80 atoms in the conventional cell
Cell: a = 5.228 Å, b = 9.010 Å, c = 16.551 Å
Li ×8 at 0.5000 0.5783 0.6610; neighbours 5 F at 1.87–1.97 Å
Li ×8 at 0.0000 0.6691 0.5773; neighbours 5 F at 1.80–2.10 Å
Li ×8 at 0.5000 0.8912 0.8539; neighbours 5 F at 1.94–2.13 Å
Cu ×4 at 0.0000 0.0000 0.5000; neighbours 6 F at 1.85–1.88 Å
Cu ×4 at 0.0000 0.7408 0.7500; neighbours 6 F at 1.86–1.89 Å
F ×16 at 0.7519 0.7394 0.6691; neighbours 1 Cu at 1.86 Å, 3 Li at 1.94–2.10 Å
F ×16 at 0.7485 0.5010 0.5823; neighbours 1 Cu at 1.88 Å, 3 Li at 1.95–2.01 Å
F ×4 at 0.0000 0.5314 0.7500; neighbours 1 Cu at 1.89 Å, 2 Li at 2.13 Å
F ×8 at 0.5000 0.7047 0.5071; neighbours 1 Li at 1.80 Å, 1 Cu at 1.85 Å
F ×4 at 0.0000 0.9505 0.7500; neighbours 2 Li at 1.87 Å, 1 Cu at 1.89 Å
Volume 97.5 Å³ per formula unit, formation energy -2.488 eV/atom

### Y2InPb
Space group I4/mmm (No. 139), 8 atoms in the conventional cell
Cell: a = 4.892 Å, c = 8.731 Å
Y ×4 at 0.0000 0.5000 0.2500; neighbours 4 In at 3.28 Å, 4 Pb at 3.28 Å, 6 Y at 3.46–4.37 Å
In ×2 at 0.0000 0.0000 0.0000; neighbours 8 Y at 3.28 Å, 4 Pb at 3.46 Å
Pb ×2 at 0.0000 0.0000 0.5000; neighbours 8 Y at 3.28 Å, 4 In at 3.46 Å
Volume 104.5 Å³ per formula unit, formation energy -0.593 eV/atom

### MoWTe2S2
Space group P-3m1 (No. 164), 12 atoms in the conventional cell
Cell: a = 3.315 Å, c = 34.492 Å
Te ×2 at 0.3333 0.6667 0.3335; neighbours 3 Mo at 2.68 Å
Te ×2 at 0.6667 0.3333 0.7754; neighbours 3 Mo at 2.68 Å
Mo ×2 at 0.3333 0.6667 0.7209; neighbours 6 Te at 2.68 Å, 6 Mo at 3.32 Å
W ×2 at 0.3333 0.6667 0.0874; neighbours 6 S at 2.44 Å
S ×2 at 0.3333 0.6667 0.9565; neighbours 3 W at 2.44 Å
S ×2 at 0.6667 0.3333 0.1314; neighbours 3 W at 2.44 Å
Volume 164.1 Å³ per formula unit, formation energy -0.511 eV/atom

### MgDy2In
Space group Fm-3m (No. 225), 16 atoms in the conventional cell
Cell: a = 7.440 Å
Dy ×8 at 0.7500 0.7500 0.2500; neighbours 4 In at 3.22 Å, 4 Mg at 3.22 Å, 6 Dy at 3.72 Å
Mg ×4 at 0.5000 0.0000 0.0000; neighbours 8 Dy at 3.22 Å
In ×4 at 0.0000 0.5000 0.5000; neighbours 8 Dy at 3.22 Å
Volume 103.0 Å³ per formula unit, formation energy -0.396 eV/atom